Relaxed crystal structures (computed, from a machine-learned potential, ±5 kJ/mol per atom)

### Ba2TaN3
Space group C2/c (No. 15), 48 atoms in the conventional cell
Cell: a = 6.119 Å, b = 11.786 Å, c = 13.216 Å, β = 91.64 °
Ba ×8 at 0.7573 0.8009 0.1437; neighbours 7 N at 2.77–3.44 Å
Ba ×8 at 0.7421 0.6136 0.4249; neighbours 7 N at 2.79–3.29 Å
Ta ×8 at 0.7380 0.9989 0.3335; neighbours 4 N at 1.91–1.99 Å
N ×8 at 0.7769 0.9099 0.9518; neighbours 1 Ta at 1.91 Å, 5 Ba at 2.79–3.29 Å
N ×4 at 0.0000 0.9921 0.7500; neighbours 2 Ta at 1.97 Å, 4 Ba at 2.98–3.16 Å
N ×4 at 0.5000 0.9299 0.7500; neighbours 2 Ta at 1.99 Å, 4 Ba at 2.88–3.39 Å
N ×8 at 0.8127 0.6571 0.6308; neighbours 1 Ta at 1.93 Å, 5 Ba at 2.77–3.44 Å
Volume 119.1 Å³ per formula unit, formation energy -689 kJ/mol

### Ba3Ti2N4
Space group Pnna (No. 52), 36 atoms in the conventional cell
Cell: a = 6.279 Å, b = 10.530 Å, c = 10.212 Å
Ba ×8 at 0.1168 0.6586 0.4199; neighbours 6 N at 2.74–3.42 Å
Ba ×4 at 0.2500 0.0000 0.4000; neighbours 6 N at 2.91–3.07 Å
Ti ×4 at 0.2500 0.0000 0.7341; neighbours 4 N at 1.95 Å, 2 Ti at 2.72 Å
Ti ×4 at 0.1418 0.7500 0.7500; neighbours 4 N at 1.99–2.05 Å, 2 Ti at 2.72 Å
N ×8 at 0.3332 0.8505 0.6341; neighbours 2 Ti at 1.95–1.99 Å, 5 Ba at 2.75–3.42 Å
N ×8 at 0.0212 0.9136 0.8288; neighbours 2 Ti at 1.96–2.05 Å, 4 Ba at 2.74–3.03 Å
Volume 168.8 Å³ per formula unit, formation energy -935 kJ/mol

---

Relaxed crystal structure (±0.05 eV/atom)

Ba7TiN6
Space group Pbcn (No. 60), 56 atoms in the conventional cell
Cell: a = 12.278 Å, b = 6.948 Å, c = 14.453 Å
Ba ×8 at 0.0352 0.2421 0.9783; neighbours 5 N at 2.65–3.19 Å
Ba ×8 at 0.2332 0.3332 0.6279; neighbours 5 N at 2.61–3.17 Å
Ba ×8 at 0.2913 0.1024 0.8752; neighbours 5 N at 2.66–3.22 Å
Ba ×4 at 0.0000 0.9291 0.7500; neighbours 4 N at 2.75–2.87 Å
Ti ×4 at 0.0000 0.4221 0.7500; neighbours 4 N at 1.95 Å
N ×8 at 0.1197 0.2532 0.7888; neighbours 1 Ti at 1.96 Å, 5 Ba at 2.66–2.94 Å
N ×8 at 0.1638 0.1001 0.4994; neighbours 6 Ba at 2.61–2.91 Å
N ×8 at 0.4480 0.0845 0.6492; neighbours 1 Ti at 1.95 Å, 6 Ba at 2.76–3.22 Å
Volume 308.2 Å³ per formula unit, formation energy -0.792 eV/atom